## Crystal structure (calculated, from a machine-learned potential, ±0.05 eV/atom)

La2Zn5Pb
Space group Cmcm (No. 63), 32 atoms in the conventional cell
Cell: a = 4.539 Å, b = 16.747 Å, c = 9.141 Å
La ×4; neighbours 13 Zn at 3.15–3.31 Å, 2 Pb at 3.39 Å, 4 La at 4.14–4.54 Å
La ×4; neighbours 10 Zn at 3.25–3.67 Å, 4 Pb at 3.35 Å, 6 La at 4.14–4.57 Å
Zn ×8; neighbours 6 Zn at 2.57–2.93 Å, 4 La at 3.18–3.30 Å
Zn ×8; neighbours 4 Zn at 2.57–2.77 Å, 1 Pb at 2.75 Å, 5 La at 3.24–3.49 Å
Zn ×4; neighbours 6 Zn at 2.57–2.93 Å, 1 Pb at 2.70 Å, 5 La at 3.15–3.67 Å
Pb ×4; neighbours 3 Zn at 2.70–2.75 Å, 6 La at 3.35–3.39 Å
Volume 173.7 Å³ per formula unit, formation energy -0.469 eV/atom